Cs2NaGCl6, G = Ce, Pr, Nd, Gd, Tm, Yb and Lu, space group Fm-3m (No. 225) (calculated, from a machine-learned potential, ±0.7 kcal/mol per atom)

| compound | a (Å) | G–Cl distance (Å) | formation energy from the elements (kcal/mol) |
| --- | --- | --- | --- |
| Cs2NaCeCl6 | 10.817 | 2.72 | -571 |
| Cs2NaPrCl6 | 10.799 | 2.70 | -569 |
| Cs2NaNdCl6 | 10.772 | 2.69 | -570 |
| Cs2NaGdCl6 | 10.678 | 2.64 | -571 |
| Cs2NaTmCl6 | 10.582 | 2.58 | -576 |
| Cs2NaYbCl6 | 10.564 | 2.57 | -560 |
| Cs2NaLuCl6 | 10.544 | 2.56 | -575 |


Cs2LiGCl6, G = La, Nd, Sm, Eu, Gd and Dy, space group Fm-3m (No. 225)

- Cs2LiLaCl6: a 10.584 Å, formation energy -571 kcal/mol
- Cs2LiNdCl6: a 10.485 Å, formation energy -569 kcal/mol
- Cs2LiSmCl6: a 10.441 Å, formation energy -570 kcal/mol
- Cs2LiEuCl6: a 10.427 Å, formation energy -549 kcal/mol
- Cs2LiGdCl6: a 10.410 Å, formation energy -570 kcal/mol
- Cs2LiDyCl6: a 10.359 Å, formation energy -575 kcal/mol


Cs2KLCl6, L = As, Sb and Bi, space group Fm-3m (No. 225) (±0.03 eV per atom)

| compound | a (Å) | L–Cl distance (Å) | formation energy (eV per formula unit) |
| --- | --- | --- | --- |
| Cs2KAsCl6 | 10.767 | 2.47 | -17.11 |
| Cs2KSbCl6 | 11.062 | 2.62 | -17.95 |
| Cs2KBiCl6 | 11.165 | 2.67 | -18.18 |


Polymorphs of CsTi2Cl7 (±1.5 kcal/mol)

A) P2/c, 254.8 Å³ per formula unit, energy above the lowest 0.0 kcal/mol
   Cs: 12 Cl at 3.55–3.67 Å
   Ti: 6 Cl at 2.26–2.49 Å
   Cl: 1 Ti at 2.26 Å, 2 Cs at 3.58 Å
   Cl: 2 Ti at 2.47 Å, 2 Cs at 3.67 Å
   Cl: 2 Ti at 2.41–2.45 Å, 1 Cs at 3.55 Å
   Cl: 2 Ti at 2.48 Å, 2 Cs at 3.65–3.67 Å

B) P2_1/m, 259.8 Å³ per formula unit, energy above the lowest 1.1 kcal/mol
   Cs: 12 Cl at 3.53–3.71 Å
   Ti: 6 Cl at 2.25–2.50 Å
   Cl: 2 Ti at 2.50 Å, 2 Cs at 3.67–3.69 Å
   Cl: 2 Ti at 2.47 Å, 2 Cs at 3.69–3.71 Å
   Cl: 2 Ti at 2.47 Å, 2 Cs at 3.58–3.62 Å
   Cl: 2 Ti at 2.43 Å, 1 Cs at 3.66 Å
   Cl: 1 Ti at 2.25 Å, 2 Cs at 3.53–3.61 Å


Cs2NaMCl6, M = La, Sm, Eu, Tb, Dy, Ho and Er, space group Fm-3m (No. 225) (±0.03 eV per atom)

Cs2NaLaCl6: a 10.883 Å; M–Cl distance 2.75 Å; formation energy -24.74 eV per formula unit. Cs2NaSmCl6: a 10.724 Å; M–Cl distance 2.66 Å; formation energy -24.74 eV per formula unit. Cs2NaEuCl6: a 10.706 Å; M–Cl distance 2.65 Å; formation energy -23.82 eV per formula unit. Cs2NaTbCl6: a 10.660 Å; M–Cl distance 2.63 Å; formation energy -24.86 eV per formula unit. Cs2NaDyCl6: a 10.631 Å; M–Cl distance 2.61 Å; formation energy -24.96 eV per formula unit. Cs2NaHoCl6: a 10.620 Å; M–Cl distance 2.60 Å; formation energy -25.00 eV per formula unit. Cs2NaErCl6: a 10.603 Å; M–Cl distance 2.59 Å; formation energy -25.04 eV per formula unit.


CsR2Cl7, R = Sm, Gd, Tb, Dy, Ho, Er, Tm and Lu, space group Pnma (No. 62) (±3 kJ/mol per atom)

- CsSm2Cl7: a 12.892 Å, b 7.059 Å, c 12.911 Å, R–Cl distance 2.73 Å, formation energy -2530 kJ/mol
- CsGd2Cl7: a 12.980 Å, b 7.000 Å, c 12.761 Å, R–Cl distance 2.70 Å, formation energy -2522 kJ/mol
- CsTb2Cl7: a 12.993 Å, b 6.974 Å, c 12.698 Å, R–Cl distance 2.69 Å, formation energy -2527 kJ/mol
- CsDy2Cl7: a 12.986 Å, b 6.958 Å, c 12.664 Å, R–Cl distance 2.68 Å, formation energy -2538 kJ/mol
- CsHo2Cl7: a 13.030 Å, b 6.932 Å, c 12.616 Å, R–Cl distance 2.66 Å, formation energy -2539 kJ/mol
- CsEr2Cl7: a 13.027 Å, b 6.913 Å, c 12.564 Å, R–Cl distance 2.65 Å, formation energy -2542 kJ/mol
- CsTm2Cl7: a 13.064 Å, b 6.891 Å, c 12.502 Å, R–Cl distance 2.64 Å, formation energy -2522 kJ/mol
- CsLu2Cl7: a 13.166 Å, b 6.827 Å, c 12.374 Å, R–Cl distance 2.62 Å, formation energy -2496 kJ/mol


Cs2KTCl6, T = La, Sm, Dy, Yb and Lu, space group Fm-3m (No. 225)

| compound | a (Å) | volume per formula unit (Å³) | T–Cl distance (Å) | energy of formation (kJ/mol) |
| --- | --- | --- | --- | --- |
| Cs2KLaCl6 | 11.344 | 364.9 | 2.75 | −2380 |
| Cs2KSmCl6 | 11.163 | 347.8 | 2.66 | −2382 |
| Cs2KDyCl6 | 11.068 | 338.9 | 2.61 | −2405 |
| Cs2KYbCl6 | 10.981 | 331.1 | 2.57 | −2342 |
| Cs2KLuCl6 | 10.963 | 329.4 | 2.56 | −2403 |


Crystal structures (±0.7 kcal/mol per atom)

CsCl
Space group Pm-3m (No. 221), 2 atoms in the conventional cell
Cell: a = 4.070 Å
Cs ×1 at 0.5000 0.5000 0.5000; neighbours 8 Cl at 3.52 Å
Cl ×1 at 0.0000 0.0000 0.0000; neighbours 8 Cs at 3.52 Å
Volume 67.4 Å³ per formula unit, formation energy −106 kcal/mol

CsCl
Space group Fm-3m (No. 225), 8 atoms in the conventional cell
Cell: a = 6.895 Å
Cs ×4 at 0.5000 0.5000 0.0000; neighbours 6 Cl at 3.45 Å
Cl ×4 at 0.0000 0.5000 0.0000; neighbours 6 Cs at 3.45 Å
Volume 82.0 Å³ per formula unit, formation energy −106 kcal/mol